## Polymorphs of NaMn2O4 (calculated, machine-learned potential, ±1.1 kcal/mol)

A) C2/m, 77.2 Å³ per formula unit, energy above the lowest 6.0 kcal/mol; a = 13.964 Å, b = 2.817 Å, c = 9.056 Å, β = 119.9 °
   Na: 8 O at 2.33–3.00 Å
   Mn: 5 to 6 O at 1.85–2.11 Å, 2 Mn at 2.82 Å
   O: 2 to 3 Mn at 1.85–2.11 Å, 1 to 4 Na at 2.33–3.00 Å

B) Imma, 76.9 Å³ per formula unit, energy above the lowest 10.7 kcal/mol; a = 5.797 Å, b = 5.870 Å, c = 9.037 Å
   Na: 4 O at 2.13 Å
   Mn: 6 O at 1.90–2.22 Å
   O: 3 Mn at 1.90–2.22 Å, 1 Na at 2.13 Å

C) Pnma, 69.7 Å³ per formula unit, energy above the lowest 0.0 kcal/mol; a = 8.846 Å, b = 2.838 Å, c = 11.113 Å
   Na: 8 O at 2.32–2.53 Å
   Mn: 6 O at 1.87–2.32 Å
   O: 3 Mn at 1.87–2.32 Å, 2 Na at 2.32–2.53 Å

D) Pc, 82.0 Å³ per formula unit, energy above the lowest 6.3 kcal/mol; a = 5.891 Å, b = 4.947 Å, c = 12.497 Å, β = 115.8 °
   Na: 6 O at 2.33–2.66 Å
   Mn: 6 O at 1.86–2.19 Å
   O: 3 Mn at 1.86–2.19 Å, 1 to 2 Na at 2.33–2.66 Å

E) Cc, 81.3 Å³ per formula unit, energy above the lowest 8.1 kcal/mol; a = 11.663 Å, b = 5.695 Å, c = 15.576 Å, β = 109.5 °
   Na: 6 O at 2.21–2.60 Å
   Mn: 6 O at 1.85–2.24 Å, 0 to 1 Mn at 2.82 Å
   O: 3 Mn at 1.85–2.24 Å, 0 to 3 Na at 2.21–2.60 Å

F) P222_1, 68.4 Å³ per formula unit, energy above the lowest 14.2 kcal/mol; a = 5.938 Å, b = 9.602 Å, c = 9.599 Å
   Na: 8 O at 2.23–2.62 Å
   Mn: 6 O at 1.83–2.26 Å
   O: 2 to 4 Mn at 1.83–2.26 Å, 2 Na at 2.23–2.62 Å


## Polymorphs of NaMn8O16 (±7 meV/atom)

1) P2_1/m, 272.2 Å³ per formula unit, energy above the lowest 90 meV/atom
   Na: 4 O at 2.06–2.08 Å
   Mn: 6 O at 1.85–2.15 Å, 0 to 2 Mn at 2.80–2.82 Å
   O: 3 Mn at 1.85–2.15 Å, 0 to 1 Na at 2.06–2.08 Å
2) P2/c, 269.8 Å³ per formula unit, energy above the lowest 0 meV/atom
   Na: 4 O at 2.45 Å
   Mn: 6 O at 1.87–1.93 Å
   O: 3 Mn at 1.87–1.93 Å, 0 to 1 Na at 2.45 Å


## Polymorphs of NaMnO4 (±4 kJ/mol)

A) Cmcm, 89.3 Å³ per formula unit, relative energy 2.6 kJ/mol
   Na: 6 O at 2.36 Å
   Mn: 4 O at 1.60–1.62 Å
   O: 1 Mn at 1.62 Å, 2 Na at 2.36 Å
   O: 1 Mn at 1.60 Å, 1 Na at 2.36 Å

B) Pnma, 92.1 Å³ per formula unit, relative energy 65.8 kJ/mol
   Na: 4 O at 2.18–2.44 Å
   Mn: 6 O at 1.85–1.97 Å, 2 Mn at 2.67 Å
   O: 2 Mn at 1.85 Å, 1 Na at 2.19 Å
   O: 1 O at 1.33 Å, 1 Mn at 1.97 Å, 1 Na at 2.44 Å
   O: 2 Mn at 1.85 Å, 1 Na at 2.18 Å

C) P2_1/c, 83.4 Å³ per formula unit, relative energy 0.0 kJ/mol
   Na: 7 O at 2.34–2.68 Å
   Mn: 4 O at 1.61 Å
   O: 1 Mn at 1.61 Å, 2 Na at 2.44–2.68 Å
   O: 1 Mn at 1.62 Å, 2 Na at 2.34–2.52 Å
   O: 1 Mn at 1.62 Å, 2 Na at 2.35–2.44 Å
   O: 1 Mn at 1.61 Å, 1 Na at 2.38 Å


## Polymorphs of NaMo2P3O13 (±7 meV/atom)

A) P2_1/c, 244.4 Å³ per formula unit, relative energy 0 meV/atom; a = 6.356 Å, b = 22.229 Å, c = 8.573 Å, β = 126.2 °
   Na: 7 O at 2.37–2.94 Å
   Mo: 6 O at 1.66–2.22 Å
   P: 4 O at 1.50–1.62 Å
   O: 0 to 2 P at 1.50–1.62 Å, 0 to 1 Mo at 1.66–2.22 Å, 0 to 1 Na at 2.37–2.94 Å
B) P-1, 240.7 Å³ per formula unit, relative energy 7 meV/atom; a = 6.336 Å, b = 7.394 Å, c = 10.862 Å, α = 74.6 °, β = 84.7 °, γ = 79.1 °
   Na: 8 O at 2.41–3.03 Å
   Mo: 6 O at 1.66–2.21 Å
   P: 4 O at 1.48–1.61 Å
   O: 0 to 2 P at 1.48–1.61 Å, 0 to 1 Mo at 1.66–2.21 Å, 0 to 1 Na at 2.41–3.03 Å